Crystal structures (calculated, ±0.03 eV/atom)

### SiO2
Space group P4/mbm (No. 127), 144 atoms in the conventional cell
Cell: a = 15.247 Å, c = 11.835 Å
Si ×16; neighbours 4 O at 1.60 Å
Si ×8; neighbours 4 O at 1.60–1.61 Å
Si ×8; neighbours 4 O at 1.60 Å
Si ×16; neighbours 4 O at 1.60 Å
O ×16; neighbours 2 Si at 1.61 Å
O ×16; neighbours 2 Si at 1.60 Å
O ×8; neighbours 2 Si at 1.61 Å
O ×16; neighbours 2 Si at 1.61 Å
O ×8; neighbours 2 Si at 1.60–1.61 Å
O ×4; neighbours 2 Si at 1.60 Å
O ×4; neighbours 2 Si at 1.60 Å
O ×16; neighbours 2 Si at 1.61 Å
O ×8; neighbours 2 Si at 1.61 Å
Volume 57.3 Å³ per formula unit, formation energy −3.142 eV/atom

### SiO2
Space group I-43m (No. 217), 144 atoms in the conventional cell
Cell: a = 18.206 Å
Si ×48; neighbours 4 O at 1.59–1.64 Å
O ×24; neighbours 2 Si at 1.59 Å
O ×48; neighbours 2 Si at 1.63 Å
O ×24; neighbours 2 Si at 1.64 Å
Volume 125.7 Å³ per formula unit, formation energy −2.999 eV/atom